Crystal structures (calculated, from a machine-learned potential, ±0.7 kcal/mol per atom)

### Gd2Nb2S7O30
Space group P2_1 (No. 4), 82 atoms in the conventional cell
Cell: a = 7.026 Å, b = 12.652 Å, c = 12.797 Å, β = 90.80 °
Gd ×2 at 0.1032 0.2996 0.9365; neighbours 8 O at 2.32–2.56 Å
Gd ×2 at 0.0847 0.6935 0.5450; neighbours 8 O at 2.31–2.46 Å
Nb ×2 at 0.4873 0.1380 0.1127; neighbours 6 O at 1.73–2.16 Å
Nb ×2 at 0.4691 0.8601 0.3848; neighbours 6 O at 1.73–2.13 Å
S ×2 at 0.8453 0.9971 0.2607; neighbours 4 O at 1.45–1.47 Å
S ×2 at 0.3978 0.1276 0.3724; neighbours 4 O at 1.44–1.49 Å
S ×2 at 0.3828 0.8793 0.1264; neighbours 4 O at 1.44–1.49 Å
S ×2 at 0.8167 0.3151 0.1890; neighbours 4 O at 1.43–1.50 Å
S ×2 at 0.7857 0.6722 0.3192; neighbours 4 O at 1.42–1.57 Å
S ×2 at 0.1873 0.5638 0.0674; neighbours 4 O at 1.42–1.58 Å
S ×2 at 0.2156 0.4353 0.4292; neighbours 4 O at 1.43–1.50 Å
O ×2 at 0.3061 0.2066 0.0506; neighbours 1 Nb at 1.73 Å, 1 Gd at 2.34 Å
O ×2 at 0.2778 0.8060 0.4497; neighbours 1 Nb at 1.73 Å, 1 Gd at 2.32 Å
O ×2 at 0.9583 0.9292 0.1944; neighbours 1 S at 1.45 Å, 1 Gd at 2.38 Å
O ×2 at 0.9652 0.0613 0.3298; neighbours 1 S at 1.46 Å, 1 Gd at 2.35 Å
O ×2 at 0.7246 0.0672 0.1962; neighbours 1 S at 1.47 Å, 1 Nb at 2.16 Å
O ×2 at 0.7200 0.9314 0.3255; neighbours 1 S at 1.47 Å, 1 Nb at 2.13 Å
O ×2 at 0.5851 0.1593 0.4074; neighbours 1 S at 1.44 Å, 1 Gd at 2.43 Å
O ×2 at 0.5704 0.8483 0.0958; neighbours 1 S at 1.44 Å, 1 Gd at 2.42 Å
O ×2 at 0.2468 0.1814 0.4268; neighbours 1 S at 1.45 Å, 1 Gd at 2.37 Å
O ×2 at 0.2320 0.8264 0.0694; neighbours 1 S at 1.44 Å, 1 Gd at 2.38 Å
O ×2 at 0.3732 0.1501 0.2589; neighbours 1 S at 1.49 Å, 1 Nb at 2.05 Å
O ×2 at 0.3561 0.8575 0.2400; neighbours 1 S at 1.49 Å, 1 Nb at 2.01 Å
O ×2 at 0.6419 0.4954 0.8885; neighbours 1 S at 1.49 Å, 1 Nb at 2.02 Å
O ×2 at 0.6279 0.5120 0.6120; neighbours 1 S at 1.49 Å, 1 Nb at 2.04 Å
O ×2 at 0.9734 0.2863 0.1215; neighbours 1 S at 1.46 Å, 1 Gd at 2.56 Å
O ×2 at 0.9443 0.7133 0.3823; neighbours 1 S at 1.46 Å, 1 Gd at 2.31 Å
O ×2 at 0.0307 0.6325 0.0348; neighbours 1 S at 1.46 Å, 1 Gd at 2.35 Å
O ×2 at 0.0522 0.3725 0.4607; neighbours 1 S at 1.46 Å, 1 Gd at 2.46 Å
O ×2 at 0.8442 0.2862 0.2965; neighbours 1 S at 1.43 Å, 1 Gd at 2.39 Å
O ×2 at 0.8047 0.7069 0.2111; neighbours 1 S at 1.46 Å, 1 Gd at 2.32 Å
O ×2 at 0.1581 0.4574 0.0263; neighbours 1 S at 1.46 Å, 1 Gd at 2.33 Å
O ×2 at 0.1946 0.5462 0.4486; neighbours 1 S at 1.43 Å, 1 Gd at 2.37 Å
O ×2 at 0.8239 0.4325 0.1725; neighbours 1 S at 1.50 Å
O ×2 at 0.7490 0.5628 0.3330; neighbours 1 S at 1.42 Å
O ×2 at 0.2373 0.5696 0.1751; neighbours 1 S at 1.42 Å
O ×2 at 0.2093 0.4092 0.3147; neighbours 1 S at 1.50 Å
O ×2 at 0.6314 0.2760 0.1490; neighbours 1 S at 1.48 Å, 1 Nb at 2.07 Å
O ×2 at 0.6064 0.7321 0.3612; neighbours 1 S at 1.57 Å, 1 Nb at 1.91 Å
O ×2 at 0.3639 0.6075 0.0063; neighbours 1 S at 1.58 Å, 1 Nb at 1.90 Å
O ×2 at 0.3963 0.3951 0.4736; neighbours 1 S at 1.47 Å, 1 Nb at 2.08 Å
Volume 568.8 Å³ per formula unit, formation energy -1858 kcal/mol

### Gd2ScNbO7
Space group Imma (No. 74), 44 atoms in the conventional cell
Cell: a = 7.267 Å, b = 7.418 Å, c = 10.362 Å
Gd ×4 at 0.2500 0.2500 0.2500; neighbours 8 O at 2.21–2.61 Å
Gd ×4 at 0.5000 0.5000 0.0000; neighbours 8 O at 2.28–2.54 Å
Sc ×4 at 0.2500 0.2500 0.7500; neighbours 6 O at 2.08–2.11 Å
Nb ×4 at 0.5000 0.5000 0.5000; neighbours 6 O at 1.96–1.99 Å
O ×4 at 0.0000 0.7500 0.6282; neighbours 4 Gd at 2.21–2.28 Å
O ×4 at 0.5000 0.7500 0.5691; neighbours 2 Nb at 1.99 Å, 2 Gd at 2.61 Å
O ×4 at 0.0000 0.2500 0.6515; neighbours 2 Sc at 2.08 Å, 2 Gd at 2.43 Å
O ×16 at 0.7996 0.4688 0.8748; neighbours 1 Nb at 1.96 Å, 1 Sc at 2.11 Å, 2 Gd at 2.48–2.54 Å
Volume 139.6 Å³ per formula unit, formation energy -919 kcal/mol

### Sr2GdNbO6
Space group Fm-3m (No. 225), 40 atoms in the conventional cell
Cell: a = 8.372 Å
Sr ×8 at 0.7500 0.2500 0.2500; neighbours 12 O at 2.96 Å
Gd ×4 at 0.0000 0.5000 0.0000; neighbours 6 O at 2.22 Å
Nb ×4 at 0.0000 0.0000 0.0000; neighbours 6 O at 1.97 Å
O ×24 at 0.7647 0.0000 0.0000; neighbours 1 Nb at 1.97 Å, 1 Gd at 2.22 Å, 4 Sr at 2.96 Å
Volume 146.7 Å³ per formula unit, formation energy -760 kcal/mol